Relaxed crystal structures (calculated, from a machine-learned potential, ±0.05 eV per atom)

### Ho3Ni8Al
Space group P6_3/mmc (No. 194), 24 atoms in the conventional cell
Cell: a = 5.031 Å, c = 15.942 Å
Ho ×4 at 0.6667 0.3333 0.4550; neighbours 9 Ni at 2.82–3.07 Å, 3 Al at 2.99 Å, 4 Ho at 3.24–3.27 Å
Ho ×2 at 0.6667 0.3333 0.2500; neighbours 18 Ni at 2.90–3.21 Å, 2 Ho at 3.27 Å
Al ×2 at 0.0000 0.0000 0.0000; neighbours 6 Ni at 2.48 Å, 6 Ho at 2.99 Å
Ni ×12 at 0.8314 0.6628 0.8746; neighbours 6 Ni at 2.45–2.54 Å, 1 Al at 2.48 Å, 5 Ho at 2.82–3.21 Å
Ni ×2 at 0.6667 0.3333 0.7500; neighbours 9 Ni at 2.45–2.90 Å, 3 Ho at 2.90 Å
Ni ×2 at 0.0000 0.0000 0.7500; neighbours 9 Ni at 2.47–2.90 Å, 3 Ho at 2.90 Å
Volume 174.7 Å³ per formula unit, formation energy −5.44 eV per formula unit

### V3OF11
Space group P2_1 (No. 4), 30 atoms in the conventional cell
Cell: a = 5.381 Å, b = 5.038 Å, c = 13.984 Å, β = 99.22 °
V ×2 at 0.7750 0.5647 0.0094; neighbours 2 O at 1.60–2.14 Å, 4 F at 1.73–2.23 Å
V ×2 at 0.9162 0.9958 0.3337; neighbours 6 F at 1.72–1.93 Å
V ×2 at 0.4161 0.4957 0.3335; neighbours 6 F at 1.72–1.93 Å
O ×2 at 0.9705 0.2306 0.9624; neighbours 2 V at 1.60–2.14 Å
F ×2 at 0.7773 0.2935 0.6351; neighbours 2 V at 1.92 Å
F ×2 at 0.8906 0.7932 0.6979; neighbours 2 V at 1.92–1.93 Å
F ×2 at 0.7798 0.3572 0.1086; neighbours 1 V at 1.73 Å
F ×2 at 0.9489 0.0999 0.4520; neighbours 1 V at 1.72 Å
F ×2 at 0.1143 0.3795 0.7833; neighbours 1 V at 1.72 Å
F ×2 at 0.2796 0.1967 0.6351; neighbours 2 V at 1.92 Å
F ×2 at 0.4475 0.2988 0.9612; neighbours 2 V at 1.77–2.23 Å
F ×2 at 0.3879 0.6968 0.6978; neighbours 2 V at 1.91 Å
F ×2 at 0.2845 0.1141 0.1145; neighbours 1 V at 1.73 Å
F ×2 at 0.4467 0.3825 0.4508; neighbours 1 V at 1.72 Å
F ×2 at 0.6167 0.1008 0.7847; neighbours 1 V at 1.72 Å
Volume 187.1 Å³ per formula unit, formation energy −41.72 eV per formula unit

### NiO2
Space group I4/m (No. 87), 24 atoms in the conventional cell
Cell: a = 9.418 Å, c = 2.813 Å
Ni ×8 at 0.1505 0.3322 0.5000; neighbours 6 O at 1.83–1.88 Å
O ×8 at 0.8273 0.5447 0.0000; neighbours 3 Ni at 1.83 Å
O ×8 at 0.1537 0.1999 0.0000; neighbours 3 Ni at 1.87 Å
Volume 31.2 Å³ per formula unit, formation energy −2.20 eV per formula unit

### CCl
Space group P-1 (No. 2), 64 atoms in the conventional cell
Cell: a = 8.695 Å, b = 10.070 Å, c = 14.496 Å, α = 98.89 °, β = 101.01 °, γ = 95.82 °
C ×2 at 0.1302 0.2916 0.1206; neighbours 2 C at 1.35–1.48 Å, 1 Cl at 1.71 Å
C ×2 at 0.0210 0.2269 0.2570; neighbours 1 C at 1.35 Å, 2 Cl at 1.71 Å
C ×2 at 0.5880 0.3901 0.4289; neighbours 1 C at 1.35 Å, 2 Cl at 1.71 Å
C ×2 at 0.2592 0.2700 0.0847; neighbours 2 C at 1.35–1.48 Å, 1 Cl at 1.72 Å
C ×2 at 0.4937 0.1539 0.1336; neighbours 1 C at 1.35 Å, 2 Cl at 1.71 Å
C ×2 at 0.3240 0.7425 0.3549; neighbours 2 C at 1.35–1.48 Å, 1 Cl at 1.71 Å
C ×2 at 0.0728 0.1919 0.1757; neighbours 3 C at 1.35–1.48 Å
C ×2 at 0.5884 0.2925 0.4830; neighbours 3 C at 1.35–1.48 Å
C ×2 at 0.4434 0.2757 0.7212; neighbours 1 C at 1.35 Å, 2 Cl at 1.71 Å
C ×2 at 0.3362 0.1506 0.1054; neighbours 3 C at 1.35–1.48 Å
C ×2 at 0.4534 0.1861 0.4725; neighbours 2 C at 1.35–1.48 Å, 1 Cl at 1.71 Å
C ×2 at 0.4110 0.1569 0.5526; neighbours 2 C at 1.35–1.48 Å, 1 Cl at 1.72 Å
C ×2 at 0.2206 0.0306 0.1011; neighbours 2 C at 1.35–1.48 Å, 1 Cl at 1.71 Å
C ×2 at 0.2835 0.7122 0.4351; neighbours 2 C at 1.35–1.47 Å, 1 Cl at 1.72 Å
C ×2 at 0.5057 0.2301 0.6457; neighbours 3 C at 1.35–1.48 Å
C ×2 at 0.0904 0.0511 0.1360; neighbours 2 C at 1.35–1.48 Å, 1 Cl at 1.71 Å
Cl ×2 at 0.3186 0.3610 0.0039; neighbours 1 C at 1.72 Å
Cl ×2 at 0.3689 0.0925 0.3620; neighbours 1 C at 1.71 Å
Cl ×2 at 0.1838 0.7675 0.2611; neighbours 1 C at 1.71 Å
Cl ×2 at 0.9629 0.1125 0.3231; neighbours 1 C at 1.71 Å
Cl ×2 at 0.2422 0.8758 0.0407; neighbours 1 C at 1.71 Å
Cl ×2 at 0.2608 0.4803 0.5532; neighbours 1 C at 1.71 Å
Cl ×2 at 0.0158 0.3911 0.3070; neighbours 1 C at 1.71 Å
Cl ×2 at 0.0598 0.0788 0.8765; neighbours 1 C at 1.71 Å
Cl ×2 at 0.2636 0.0270 0.5466; neighbours 1 C at 1.72 Å
Cl ×2 at 0.6257 0.2972 0.1473; neighbours 1 C at 1.71 Å
Cl ×2 at 0.0910 0.7001 0.4484; neighbours 1 C at 1.72 Å
Cl ×2 at 0.5798 0.0179 0.1651; neighbours 1 C at 1.71 Å
Cl ×2 at 0.0210 0.4171 0.0913; neighbours 1 C at 1.71 Å
Cl ×2 at 0.2456 0.2521 0.7210; neighbours 1 C at 1.71 Å
Cl ×2 at 0.4319 0.4013 0.3400; neighbours 1 C at 1.71 Å
Cl ×2 at 0.4473 0.6292 0.1748; neighbours 1 C at 1.71 Å
Volume 38.1 Å³ per formula unit, formation energy 0.02 eV per formula unit

### Tb2O3
Space group P-4m2 (No. 115), 5 atoms in the conventional cell
Cell: a = 3.774 Å, c = 5.498 Å
Tb ×2 at 0.0000 0.5000 0.7833; neighbours 6 O at 2.23–2.45 Å
O ×1 at 0.5000 0.5000 0.0000; neighbours 4 Tb at 2.23 Å
O ×1 at 0.0000 0.0000 0.0000; neighbours 4 Tb at 2.23 Å
O ×1 at 0.5000 0.5000 0.5000; neighbours 4 Tb at 2.45 Å
Volume 78.3 Å³ per formula unit, formation energy −18.08 eV per formula unit

### Zn2SnN2
Space group C2/m (No. 12), 20 atoms in the conventional cell
Cell: a = 11.924 Å, b = 3.371 Å, c = 7.834 Å, β = 105.31 °
Zn ×4 at 0.3466 0.0000 0.4826; neighbours 3 N at 1.97–2.00 Å
Zn ×4 at 0.4589 0.5000 0.2605; neighbours 3 N at 1.97–2.00 Å
Sn ×4 at 0.1701 0.5000 0.1319; neighbours 2 N at 2.07 Å
N ×4 at 0.3155 0.5000 0.3474; neighbours 3 Zn at 1.97–2.00 Å, 1 Sn at 2.08 Å
N ×4 at 0.4542 0.0000 0.7267; neighbours 3 Zn at 1.97–2.00 Å, 1 Sn at 2.07 Å
Volume 75.9 Å³ per formula unit, formation energy 0.44 eV per formula unit